Relaxed crystal structures (computed, from a machine-learned potential, ±0.05 eV per atom)

KEuFeZrO6
Space group F-43m (No. 216), 40 atoms in the conventional cell
Cell: a = 7.794 Å
K ×4 at 0.7500 0.7500 0.7500; neighbours 12 O at 2.76 Å
Eu ×4 at 0.2500 0.2500 0.2500; neighbours 12 O at 2.76 Å
Zr ×4 at 0.0000 0.0000 0.0000; neighbours 6 O at 2.04 Å
Fe ×4 at 0.5000 0.0000 0.0000; neighbours 6 O at 1.86 Å
O ×24 at 0.7382 0.0000 0.0000; neighbours 1 Fe at 1.86 Å, 1 Zr at 2.04 Å, 2 K at 2.76 Å, 2 Eu at 2.76 Å
Volume 118.4 Å³ per formula unit, formation energy -25.43 eV per formula unit
Same arrangement of atoms: SrInNbVO6, CaMnSnWO6, BaCaDyNbO6, NaBaTbWO6

---

Mg2EuFe
Space group P6/mmm (No. 191), 4 atoms in the conventional cell
Cell: a = 4.851 Å, c = 5.407 Å
Eu ×1 at 0.0000 0.0000 0.5000; neighbours 2 Fe at 2.70 Å, 12 Mg at 3.89 Å, 6 Eu at 4.85 Å
Mg ×2 at 0.3333 0.6667 0.0000; neighbours 3 Fe at 2.80 Å, 3 Mg at 2.80 Å, 6 Eu at 3.89 Å
Fe ×1 at 0.0000 0.0000 0.0000; neighbours 2 Eu at 2.70 Å, 6 Mg at 2.80 Å
Volume 110.2 Å³ per formula unit, formation energy 1.46 eV per formula unit

---

MgEu4Fe4O10
Space group P1 (No. 1), 19 atoms in the conventional cell
Cell: a = 5.398 Å, b = 5.742 Å, c = 8.711 Å, α = 108.86 °, β = 105.99 °, γ = 92.77 °
Eu ×1 at 0.4131 0.9323 0.7834; neighbours 7 O at 2.29–2.69 Å
Eu ×1 at 0.5788 0.1055 0.2024; neighbours 8 O at 2.47–3.00 Å
Eu ×1 at 0.9300 0.3864 0.8143; neighbours 7 O at 2.35–2.41 Å
Eu ×1 at 0.1307 0.6293 0.2382; neighbours 8 O at 2.44–3.21 Å
Mg ×1 at 0.9314 0.0137 0.4901; neighbours 6 O at 2.02–2.43 Å
Fe ×1 at 0.9947 0.0047 0.0125; neighbours 5 O at 1.99–2.30 Å
Fe ×1 at 0.5178 0.5312 0.0206; neighbours 5 O at 1.94–2.21 Å
Fe ×1 at 0.7194 0.6205 0.5101; neighbours 4 O at 1.90–2.26 Å, 1 Fe at 2.54 Å
Fe ×1 at 0.3214 0.3617 0.5078; neighbours 4 O at 1.97–2.08 Å, 1 Fe at 2.54 Å
O ×1 at 0.7594 0.2615 0.0069; neighbours 2 Fe at 2.00–2.07 Å, 4 Eu at 2.40–2.67 Å
O ×1 at 0.7103 0.7119 0.9263; neighbours 2 Fe at 1.94–2.01 Å, 4 Eu at 2.35–3.21 Å
O ×1 at 0.2590 0.2764 0.0166; neighbours 2 Fe at 1.96–2.05 Å, 4 Eu at 2.40–2.69 Å
O ×1 at 0.2356 0.7569 0.9685; neighbours 2 Fe at 1.99–2.10 Å, 4 Eu at 2.38–2.86 Å
O ×1 at 0.7798 0.9492 0.6796; neighbours 1 Fe at 1.93 Å, 1 Mg at 2.15 Å, 2 Eu at 2.39 Å
O ×1 at 0.0922 0.0881 0.3007; neighbours 2 Fe at 2.00–2.30 Å, 1 Mg at 2.21 Å, 3 Eu at 2.54–2.99 Å
O ×1 at 0.2463 0.2352 0.6780; neighbours 1 Fe at 1.97 Å, 1 Mg at 2.02 Å, 2 Eu at 2.32–2.38 Å
O ×1 at 0.6608 0.7258 0.3002; neighbours 2 Fe at 2.05–2.21 Å, 1 Mg at 2.07 Å, 3 Eu at 2.60–2.78 Å
O ×1 at 0.1448 0.6636 0.5269; neighbours 2 Fe at 2.00–2.26 Å, 2 Eu at 2.29–2.44 Å, 1 Mg at 2.43 Å
O ×1 at 0.6987 0.2936 0.5167; neighbours 2 Fe at 1.90–2.08 Å, 1 Mg at 2.08 Å, 2 Eu at 2.41–2.47 Å
Volume 242.8 Å³ per formula unit, formation energy -44.38 eV per formula unit

---

MgEu2Fe2O5
Space group Amm2 (No. 38), 20 atoms in the conventional cell
Cell: a = 6.658 Å, b = 4.111 Å, c = 10.599 Å
Eu ×2 at 0.5000 0.5000 0.3950; neighbours 6 O at 2.40–2.53 Å
Eu ×2 at 0.0000 0.5000 0.7339; neighbours 6 O at 2.23–2.50 Å
Mg ×2 at 0.5000 0.5000 0.6905; neighbours 4 O at 2.00–2.15 Å
Fe ×4 at 0.7775 0.0000 0.5308; neighbours 4 O at 1.97–2.12 Å
O ×4 at 0.7068 0.0000 0.3468; neighbours 1 Fe at 2.01 Å, 1 Mg at 2.15 Å, 3 Eu at 2.29–2.53 Å
O ×2 at 0.0000 0.0000 0.6530; neighbours 2 Fe at 1.97 Å, 2 Eu at 2.23 Å
O ×4 at 0.7303 0.5000 0.5694; neighbours 1 Mg at 2.00 Å, 2 Fe at 2.12 Å, 2 Eu at 2.40–2.50 Å
Volume 145.0 Å³ per formula unit, formation energy -22.16 eV per formula unit

---

MgEuFeO3
Space group Imm2 (No. 44), 12 atoms in the conventional cell
Cell: a = 3.295 Å, b = 4.209 Å, c = 10.544 Å
Eu ×2 at 0.0000 0.5000 0.3339; neighbours 8 O at 2.61–2.67 Å
Mg ×2 at 0.5000 0.0000 0.1424; neighbours 5 O at 2.00–2.10 Å
Fe ×2 at 0.5000 0.0000 0.5164; neighbours 5 O at 1.95–2.12 Å
O ×2 at 0.5000 0.5000 0.5337; neighbours 2 Mg at 2.01 Å, 2 Fe at 2.11 Å, 2 Eu at 2.67 Å
O ×2 at 0.5000 0.5000 0.1422; neighbours 2 Mg at 2.10 Å, 2 Fe at 2.12 Å, 2 Eu at 2.61 Å
O ×2 at 0.5000 0.0000 0.3318; neighbours 1 Fe at 1.95 Å, 1 Mg at 2.00 Å, 4 Eu at 2.67 Å
Volume 73.1 Å³ per formula unit, formation energy -14.89 eV per formula unit

---

NdEuMnFeO6
Space group F-43m (No. 216), 40 atoms in the conventional cell
Cell: a = 7.641 Å
Nd ×4 at 0.5000 0.5000 0.0000; neighbours 12 O at 2.70 Å
Eu ×4 at 0.5000 0.5000 0.5000; neighbours 12 O at 2.70 Å
Mn ×4 at 0.2500 0.7500 0.2500; neighbours 6 O at 1.88 Å
Fe ×4 at 0.2500 0.7500 0.7500; neighbours 6 O at 1.94 Å
O ×24 at 0.5044 0.2500 0.2500; neighbours 1 Mn at 1.88 Å, 1 Fe at 1.94 Å, 2 Eu at 2.70 Å, 2 Nd at 2.70 Å
Volume 111.5 Å³ per formula unit, formation energy -26.85 eV per formula unit
Same arrangement of atoms: BaCaZrSnO6, SrCoEuDyO6, KBaPrBiO6, BaSrHfZrO6

---

EuFeSnNbO6
Space group F-43m (No. 216), 40 atoms in the conventional cell
Cell: a = 7.914 Å
Eu ×4 at 0.5000 0.5000 0.0000; neighbours 12 O at 2.80 Å
Nb ×4 at 0.7500 0.7500 0.7500; neighbours 6 O at 1.97 Å
Fe ×4 at 0.2500 0.7500 0.7500; neighbours 6 O at 1.99 Å
Sn ×4 at 0.0000 0.5000 0.0000; neighbours 12 O at 2.80 Å
O ×24 at 0.5013 0.7500 0.7500; neighbours 1 Nb at 1.97 Å, 1 Fe at 1.99 Å, 2 Sn at 2.80 Å, 2 Eu at 2.80 Å
Volume 123.9 Å³ per formula unit, formation energy -23.62 eV per formula unit
Same arrangement of atoms: NaEuNbSbO6, BaSrDySbO6, BaSrCeTiO6, NaCaZrSbO6

---

SrEuFeNbO6
Space group F-43m (No. 216), 40 atoms in the conventional cell
Cell: a = 7.911 Å
Sr ×4 at 0.0000 0.0000 0.0000; neighbours 12 O at 2.80 Å
Eu ×4 at 0.0000 0.5000 0.0000; neighbours 12 O at 2.80 Å
Nb ×4 at 0.2500 0.2500 0.2500; neighbours 6 O at 1.97 Å
Fe ×4 at 0.7500 0.2500 0.2500; neighbours 6 O at 1.99 Å
O ×24 at 0.0015 0.2500 0.2500; neighbours 1 Nb at 1.97 Å, 1 Fe at 1.99 Å, 2 Eu at 2.80 Å, 2 Sr at 2.80 Å
Volume 123.8 Å³ per formula unit, formation energy -29.06 eV per formula unit
Same arrangement of atoms: KNdFeZrO6, KNiLaWO6, NaBaBiZrO6, NaSrPrSbO6